## Relaxed crystal structures (computed, ±0.7 kcal/mol per atom)

### Sc2Zr8O19
Space group P-4m2 (No. 115), 29 atoms in the conventional cell
Cell: a = 3.580 Å, c = 25.307 Å
Zr ×2 at 0.0000 0.5000 0.1465; neighbours 8 O at 2.07–2.37 Å
Zr ×2 at 0.5000 0.0000 0.2484; neighbours 8 O at 2.09–2.34 Å
Zr ×2 at 0.0000 0.5000 0.3495; neighbours 8 O at 2.11–2.30 Å
Zr ×2 at 0.5000 0.0000 0.4499; neighbours 8 O at 2.15–2.25 Å
Sc ×2 at 0.0000 0.5000 0.9468; neighbours 6 O at 1.96–2.24 Å
O ×1 at 0.5000 0.5000 0.5000; neighbours 4 Zr at 2.19 Å
O ×2 at 0.0000 0.0000 0.6040; neighbours 4 Zr at 2.14–2.25 Å
O ×2 at 0.5000 0.5000 0.6949; neighbours 4 Zr at 2.11–2.29 Å
O ×2 at 0.0000 0.0000 0.8112; neighbours 4 Zr at 2.09–2.34 Å
O ×2 at 0.5000 0.5000 0.8944; neighbours 2 Zr at 2.07 Å, 2 Sc at 2.23 Å
O ×2 at 0.0000 0.0000 0.9151; neighbours 2 Sc at 1.96 Å, 2 Zr at 2.37 Å
O ×1 at 0.5000 0.5000 0.0000; neighbours 4 Sc at 2.24 Å
O ×2 at 0.5000 0.5000 0.2058; neighbours 4 Zr at 2.09–2.33 Å
O ×2 at 0.0000 0.0000 0.2924; neighbours 4 Zr at 2.11–2.30 Å
O ×2 at 0.5000 0.5000 0.4030; neighbours 4 Zr at 2.15–2.25 Å
O ×1 at 0.0000 0.0000 0.5000; neighbours 4 Zr at 2.19 Å
Volume 324.3 Å³ per formula unit, formation energy -2516 kcal/mol

### Sc4Zr3O12
Space group P1 (No. 1), 38 atoms in the conventional cell
Cell: a = 6.125 Å, b = 6.149 Å, c = 12.278 Å, α = 99.58 °, β = 99.47 °, γ = 99.55 °
Zr ×1 at 0.1390 0.6080 0.6563; neighbours 7 O at 2.06–2.46 Å
Zr ×1 at 0.9986 0.9954 0.9992; neighbours 6 O at 2.05–2.11 Å
Zr ×1 at 0.6881 0.8666 0.6949; neighbours 7 O at 2.07–2.46 Å
Zr ×1 at 0.3094 0.1371 0.3066; neighbours 7 O at 2.06–2.46 Å
Zr ×1 at 0.6116 0.3131 0.0688; neighbours 7 O at 2.07–2.46 Å
Zr ×1 at 0.9964 0.9946 0.4970; neighbours 6 O at 2.06–2.12 Å
Sc ×1 at 0.1420 0.6086 0.1570; neighbours 7 O at 2.07–2.59 Å
Sc ×1 at 0.3940 0.6829 0.9309; neighbours 7 O at 2.09–2.68 Å
Sc ×1 at 0.3196 0.1463 0.8040; neighbours 7 O at 2.05–2.65 Å
Sc ×1 at 0.3913 0.6743 0.4277; neighbours 7 O at 2.05–2.67 Å
Sc ×1 at 0.6088 0.3152 0.5698; neighbours 7 O at 2.04–2.60 Å
Sc ×1 at 0.6807 0.8575 0.1957; neighbours 7 O at 2.06–2.64 Å
Sc ×1 at 0.8639 0.3944 0.8434; neighbours 7 O at 2.05–2.57 Å
Sc ×1 at 0.8603 0.3945 0.3402; neighbours 7 O at 2.06–2.70 Å
O ×1 at 0.0619 0.6801 0.9532; neighbours 1 Zr at 2.05 Å, 3 Sc at 2.08–2.59 Å
O ×1 at 0.0780 0.9361 0.6628; neighbours 3 Zr at 2.10–2.46 Å, 1 Sc at 2.15 Å
O ×1 at 0.0613 0.6717 0.4620; neighbours 2 Zr at 2.08–2.46 Å, 2 Sc at 2.12 Å
O ×1 at 0.1800 0.4227 0.7853; neighbours 3 Sc at 2.05–2.25 Å, 1 Zr at 2.11 Å
O ×1 at 0.0967 0.9425 0.1600; neighbours 2 Zr at 2.06–2.09 Å, 2 Sc at 2.11–2.64 Å
O ×1 at 0.3183 0.1029 0.9698; neighbours 2 Zr at 2.07–2.09 Å, 2 Sc at 2.10–2.68 Å
O ×1 at 0.4223 0.8222 0.7871; neighbours 2 Sc at 2.11–2.18 Å, 2 Zr at 2.14–2.22 Å
O ×1 at 0.1801 0.4198 0.2885; neighbours 1 Zr at 2.06 Å, 3 Sc at 2.14–2.18 Å
O ×1 at 0.4236 0.5794 0.5909; neighbours 2 Zr at 2.06–2.23 Å, 2 Sc at 2.14–2.17 Å
O ×1 at 0.3200 0.0932 0.4717; neighbours 2 Zr at 2.06–2.08 Å, 2 Sc at 2.10–2.67 Å
O ×1 at 0.4217 0.8228 0.2917; neighbours 3 Sc at 2.05–2.24 Å, 1 Zr at 2.15 Å
O ×1 at 0.4251 0.5755 0.0894; neighbours 3 Sc at 2.07–2.20 Å, 1 Zr at 2.13 Å
O ×1 at 0.5828 0.4237 0.9107; neighbours 3 Sc at 2.05–2.21 Å, 1 Zr at 2.15 Å
O ×1 at 0.5778 0.1784 0.7085; neighbours 3 Sc at 2.04–2.26 Å, 1 Zr at 2.13 Å
O ×1 at 0.6748 0.9043 0.5287; neighbours 2 Zr at 2.07 Å, 2 Sc at 2.11–2.60 Å
O ×1 at 0.5788 0.4142 0.4104; neighbours 3 Sc at 2.06–2.13 Å, 1 Zr at 2.21 Å
O ×1 at 0.8203 0.5825 0.7113; neighbours 2 Zr at 2.07–2.16 Å, 2 Sc at 2.15–2.24 Å
O ×1 at 0.5716 0.1793 0.2111; neighbours 2 Zr at 2.08–2.15 Å, 2 Sc at 2.18–2.23 Å
O ×1 at 0.6733 0.9242 0.0313; neighbours 2 Zr at 2.08–2.46 Å, 2 Sc at 2.12 Å
O ×1 at 0.9018 0.0586 0.8393; neighbours 2 Zr at 2.07 Å, 2 Sc at 2.11–2.65 Å
O ×1 at 0.8212 0.5782 0.2101; neighbours 3 Sc at 2.06–2.16 Å, 1 Zr at 2.22 Å
O ×1 at 0.9444 0.3151 0.5516; neighbours 2 Zr at 2.07 Å, 2 Sc at 2.10–2.70 Å
O ×1 at 0.9199 0.0606 0.3377; neighbours 2 Zr at 2.06–2.46 Å, 2 Sc at 2.14 Å
O ×1 at 0.9405 0.3235 0.0454; neighbours 2 Zr at 2.07–2.11 Å, 2 Sc at 2.10–2.57 Å
Volume 220.4 Å³ per formula unit, formation energy -1699 kcal/mol

### ScZr9O20
Space group P1 (No. 1), 30 atoms in the conventional cell
Cell: a = 6.260 Å, b = 7.250 Å, c = 8.041 Å, α = 77.38 °, β = 75.07 °, γ = 72.85 °
Zr ×1 at 0.0218 0.9918 0.0053; neighbours 8 O at 2.06–2.35 Å
Zr ×1 at 0.4083 0.5900 0.2036; neighbours 8 O at 2.07–2.58 Å
Zr ×1 at 0.9966 0.5061 0.9994; neighbours 8 O at 2.07–2.45 Å
Zr ×1 at 0.8003 0.1975 0.4061; neighbours 8 O at 2.05–2.45 Å
Zr ×1 at 0.3925 0.1024 0.2144; neighbours 8 O at 2.05–2.67 Å
Zr ×1 at 0.1939 0.8018 0.5966; neighbours 8 O at 2.07–2.45 Å
Zr ×1 at 0.8078 0.6953 0.3969; neighbours 8 O at 2.05–2.43 Å
Zr ×1 at 0.5794 0.4139 0.7895; neighbours 8 O at 2.05–2.52 Å
Zr ×1 at 0.5947 0.8966 0.7900; neighbours 8 O at 2.07–2.73 Å
Sc ×1 at 0.1980 0.3011 0.5971; neighbours 8 O at 2.07–2.50 Å
O ×1 at 0.3914 0.9382 0.0334; neighbours 4 Zr at 2.07–2.58 Å
O ×1 at 0.7715 0.5200 0.2383; neighbours 4 Zr at 2.07–2.41 Å
O ×1 at 0.3236 0.3757 0.0553; neighbours 4 Zr at 2.10–2.40 Å
O ×1 at 0.0246 0.1789 0.1690; neighbours 4 Zr at 2.06–2.45 Å
O ×1 at 0.1697 0.1105 0.4511; neighbours 3 Zr at 2.05–2.31 Å, 1 Sc at 2.07 Å
O ×1 at 0.4162 0.7855 0.3555; neighbours 4 Zr at 2.08–2.43 Å
O ×1 at 0.7283 0.9734 0.2517; neighbours 4 Zr at 2.09–2.45 Å
O ×1 at 0.5718 0.7105 0.6355; neighbours 4 Zr at 2.08–2.34 Å
O ×1 at 0.0907 0.7104 0.1381; neighbours 4 Zr at 2.06–2.37 Å
O ×1 at 0.8190 0.3870 0.5548; neighbours 3 Zr at 2.05–2.31 Å, 1 Sc at 2.36 Å
O ×1 at 0.1265 0.5815 0.4551; neighbours 3 Zr at 2.05–2.34 Å, 1 Sc at 2.09 Å
O ×1 at 0.4791 0.3098 0.3400; neighbours 3 Zr at 2.07–2.24 Å, 1 Sc at 2.35 Å
O ×1 at 0.9793 0.3081 0.8468; neighbours 1 Sc at 2.12 Å, 3 Zr at 2.12–2.52 Å
O ×1 at 0.2340 0.9630 0.7641; neighbours 3 Zr at 2.06–2.22 Å, 1 Sc at 2.50 Å
O ×1 at 0.5195 0.1858 0.6673; neighbours 3 Zr at 2.08–2.37 Å, 1 Sc at 2.11 Å
O ×1 at 0.8659 0.9133 0.5432; neighbours 4 Zr at 2.09–2.32 Å
O ×1 at 0.6174 0.5858 0.9539; neighbours 4 Zr at 2.10–2.38 Å
O ×1 at 0.9080 0.7918 0.8697; neighbours 4 Zr at 2.09–2.45 Å
O ×1 at 0.2525 0.5239 0.7470; neighbours 3 Zr at 2.05–2.24 Å, 1 Sc at 2.36 Å
O ×1 at 0.7178 0.1503 0.9316; neighbours 4 Zr at 2.07–2.73 Å
Volume 332.9 Å³ per formula unit, formation energy -2547 kcal/mol

### Sc2Zr5O13
Space group R3 (No. 146), 120 atoms in the conventional cell
Cell: a = 9.525 Å, c = 17.290 Å
Zr ×3 at 0.3333 0.6667 0.6632; neighbours 6 O at 2.07–2.11 Å
Zr ×9 at 0.5189 0.8928 0.3424; neighbours 8 O at 2.07–2.93 Å
Zr ×9 at 0.7335 0.9620 0.1708; neighbours 7 O at 2.07–2.22 Å
Zr ×9 at 0.5598 0.7028 0.9916; neighbours 8 O at 2.07–2.99 Å
Sc ×9 at 0.6279 0.5582 0.1624; neighbours 7 O at 2.07–2.26 Å
Sc ×3 at 0.3333 0.6667 0.1639; neighbours 8 O at 2.18–2.52 Å
O ×9 at 0.5088 0.8689 0.4674; neighbours 2 Sc at 2.16–2.21 Å, 2 Zr at 2.17 Å
O ×9 at 0.5835 0.7061 0.3701; neighbours 3 Zr at 2.07–2.20 Å, 1 Sc at 2.18 Å
O ×9 at 0.6801 0.5342 0.2761; neighbours 1 Sc at 2.07 Å, 3 Zr at 2.07–2.93 Å
O ×3 at 0.3333 0.6667 0.3096; neighbours 3 Zr at 2.07 Å, 1 Sc at 2.52 Å
O ×9 at 0.5009 0.9001 0.2156; neighbours 2 Zr at 2.13–2.20 Å, 2 Sc at 2.16 Å
O ×9 at 0.8182 0.0162 0.0584; neighbours 4 Zr at 2.07–2.99 Å
O ×9 at 0.5719 0.7389 0.1165; neighbours 2 Zr at 2.12–2.18 Å, 2 Sc at 2.18 Å
O ×9 at 0.5488 0.9169 0.9636; neighbours 4 Zr at 2.10–2.22 Å
O ×3 at 0.3333 0.6667 0.0256; neighbours 3 Zr at 2.09 Å, 1 Sc at 2.39 Å
O ×9 at 0.5289 0.6916 0.8667; neighbours 3 Zr at 2.17–2.22 Å, 1 Sc at 2.26 Å
Volume 226.4 Å³ per formula unit, formation energy -1759 kcal/mol

### SeO3
Space group P2_12_12_1 (No. 19), 16 atoms in the conventional cell
Cell: a = 4.267 Å, b = 5.955 Å, c = 8.994 Å
Se ×4 at 0.2569 0.3769 0.0945; neighbours 4 O at 1.58–1.78 Å
O ×4 at 0.0624 0.5990 0.0695; neighbours 1 Se at 1.58 Å
O ×4 at 0.4471 0.3084 0.2380; neighbours 1 Se at 1.58 Å
O ×4 at 0.0068 0.1423 0.0626; neighbours 2 Se at 1.77 Å
Volume 57.1 Å³ per formula unit, formation energy -43 kcal/mol

### Se2O5
Space group P2_1/c (No. 14), 28 atoms in the conventional cell
Cell: a = 4.490 Å, b = 6.975 Å, c = 13.634 Å, β = 92.25 °
Se ×4 at 0.3515 0.2480 0.6399; neighbours 3 O at 1.59–1.87 Å
Se ×4 at 0.4984 0.3012 0.8682; neighbours 4 O at 1.60–1.71 Å
O ×4 at 0.7050 0.2582 0.6413; neighbours 1 Se at 1.59 Å
O ×4 at 0.2530 0.2947 0.7688; neighbours 2 Se at 1.71–1.86 Å
O ×4 at 0.2957 0.1504 0.4585; neighbours 1 Se at 1.60 Å
O ×4 at 0.7064 0.3842 0.3725; neighbours 1 Se at 1.60 Å
O ×4 at 0.7296 0.0128 0.3414; neighbours 2 Se at 1.71–1.87 Å
Volume 106.7 Å³ per formula unit, formation energy -101 kcal/mol

### SeO2
Space group Pmc2_1 (No. 26), 12 atoms in the conventional cell
Cell: a = 5.051 Å, b = 4.464 Å, c = 7.409 Å
Se ×2 at 0.0000 0.7465 0.9996; neighbours 3 O at 1.62–1.79 Å
Se ×2 at 0.5000 0.8771 0.3772; neighbours 3 O at 1.62–1.79 Å
O ×2 at 0.5000 0.2614 0.6749; neighbours 1 Se at 1.62 Å
O ×4 at 0.7506 0.1530 0.3385; neighbours 2 Se at 1.79 Å
O ×2 at 0.0000 0.6101 0.4611; neighbours 1 Se at 1.62 Å
Volume 41.8 Å³ per formula unit, formation energy -55 kcal/mol

### SeO2
Space group Pmc2_1 (No. 26), 24 atoms in the conventional cell
Cell: a = 5.052 Å, b = 4.478 Å, c = 14.710 Å
Se ×2 at 0.0000 0.0179 0.7501; neighbours 3 O at 1.62–1.79 Å
Se ×2 at 0.0000 0.4646 0.0021; neighbours 3 O at 1.62–1.80 Å
Se ×2 at 0.5000 0.5996 0.1917; neighbours 3 O at 1.62–1.79 Å
Se ×2 at 0.5000 0.8384 0.9393; neighbours 3 O at 1.62–1.79 Å
O ×4 at 0.7500 0.8741 0.1706; neighbours 2 Se at 1.79 Å
O ×4 at 0.2492 0.5634 0.9204; neighbours 2 Se at 1.79 Å
O ×2 at 0.5000 0.5443 0.5907; neighbours 1 Se at 1.62 Å
O ×2 at 0.0000 0.3349 0.2266; neighbours 1 Se at 1.62 Å
O ×2 at 0.0000 0.8911 0.4835; neighbours 1 Se at 1.62 Å
O ×2 at 0.5000 0.0237 0.3375; neighbours 1 Se at 1.62 Å
Volume 41.6 Å³ per formula unit, formation energy -54 kcal/mol